# Crystal structure (computed, from a machine-learned potential, ±0.05 eV/atom)

MnFe2Ge
Space group Fm-3m (No. 225), 16 atoms in the conventional cell
Cell: a = 5.719 Å
Mn ×4 at 0.0000 0.5000 0.0000
Fe ×8 at 0.2500 0.7500 0.7500
Ge ×4 at 0.0000 0.0000 0.0000
Volume 46.8 Å³ per formula unit, formation energy -0.089 eV/atom